Mixtures of solids and their lowest-energy products at 0 K (calculated, machine-learned potential)

EuI2 + Pd: no products of lower energy found

IrI3 + AgI: no products of lower energy found

ReCl4 + Zr ⟶ Re + ZrCl4
Formation energies (kJ/mol): ReCl4 -341; Zr 0; Re 0; ZrCl4 -988.
ΔE = 1×(0) + 1×(-988) − 1×(-341) − 1×(0) = -647 ± 11 kJ/mol

3 IrSe2 + 4 Mo ⟶ MoIr3 + 3 MoSe2
Formation energies (kJ/mol): IrSe2 -112; Mo 0; MoIr3 -130; MoSe2 -221.
ΔE = 1×(-130) + 3×(-221) − 3×(-112) − 4×(0) = -457 ± 50 kJ/mol

TbCl3 + 3 Rb ⟶ Tb + 3 RbCl
Formation energies (kJ/mol): TbCl3 -1012.52; Rb 0.00; Tb 0.00; RbCl -436.05.
ΔE = 1×(0.00) + 3×(-436.05) − 1×(-1012.52) − 3×(0.00) ≈ -296 ± 13 kJ/mol

TcCl4 + CCl4: no products of lower energy found


EuI2 + 2 K = Eu + 2 KI
Formation energies (eV): EuI2 -5.780; K 0.000; Eu 0.000; KI -3.407.
ΔE = 1×(0.000) + 2×(-3.407) − 1×(-5.780) − 2×(0.000) ≈ -1.03 ± 0.1 eV

ThF4 + 4 Na = Th + 4 NaF
Formation energies (eV): ThF4 -21.915; Na 0.000; Th 0.000; NaF -5.973.
ΔE = 1×(0.000) + 4×(-5.973) − 1×(-21.915) − 4×(0.000) ≈ -1.98 ± 0.18 eV

ReSe2 + GeSe2: no products of lower energy found

EuSe + PdSe2: no products of lower energy found

NbI5 + LiI: no products of lower energy found

Tm2Se3 + Np2Se5: no products of lower energy found


EuI2 + Mg: no products of lower energy found
3 Sb2O5 + 9 Ce2O3 ⟶ 2 Sb + 18 CeO2 + 2 Sb2O3   -465 ± 18 kcal/mol


EuI2 + Nb: no products of lower energy found

SiBr4 + Hg2Br2: no products of lower energy found

SmI3 + Ag ⟶ AgI + SmI2
Formation energies (kcal/mol): SmI3 -140.2; Ag 0.0; AgI -14.9; SmI2 -127.6.
ΔE = 1×(-14.9) + 1×(-127.6) − 1×(-140.2) − 1×(0.0) ≈ -2 ± 2 kcal/mol


Median bond lengths in relaxed crystals

| bond | neighbours | average length, median (Å) | average length, middle 80% (Å) | crystals | example |
| --- | --- | --- | --- | --- | --- |
| Eu(II)–I | 7 | 3.31 | 3.30–3.34 | 6 | EuI2 |


EuIn3 polymorphs (±7 meV/atom)

1) Pm-3m, 102.3 Å³ per formula unit, relative energy 6 meV/atom; a = 4.677 Å
   Eu (0.500, 0.500, 0.500): 12 In at 3.31 Å, 6 Eu at 4.68 Å
   In (0.500, 0.000, 0.000): 4 Eu at 3.31 Å, 8 In at 3.31 Å
2) P6_3/mmc, 103.5 Å³ per formula unit, relative energy 0 meV/atom; a = 6.809 Å, c = 5.155 Å
   Eu (0.667, 0.333, 0.250): 12 In at 3.31–3.41 Å, 6 Eu at 4.70 Å
   In (0.315, 0.158, 0.750): 6 In at 3.18–3.22 Å, 4 Eu at 3.31–3.41 Å


Relaxed crystal structures (±3 kJ/mol per atom)

K3EuF6
Space group Fm-3m (No. 225), 40 atoms in the conventional cell
Cell: a = 9.336 Å
K ×8 at 0.7500 0.7500 0.2500; neighbours 12 F at 3.30 Å
K ×4 at 0.5000 0.0000 0.0000; neighbours 6 F at 2.47 Å
Eu ×4 at 0.5000 0.5000 0.0000; neighbours 6 F at 2.20 Å
F ×24 at 0.2354 0.0000 0.0000; neighbours 1 Eu at 2.20 Å, 5 K at 2.47–3.30 Å
Volume 203.5 Å³ per formula unit, formation energy -3213 kJ/mol
Same arrangement of atoms: Rb3AsBr6, Ba3UO6, Rb3YBr6, Rb3YF6

---

KEuF4
Space group Pnma (No. 62), 24 atoms in the conventional cell
Cell: a = 6.123 Å, b = 3.650 Å, c = 15.366 Å
K ×4 at 0.7228 0.2500 0.7022; neighbours 9 F at 2.57–3.25 Å
Eu ×4 at 0.2511 0.2500 0.0604; neighbours 9 F at 2.25–2.45 Å
F ×4 at 0.6045 0.2500 0.8669; neighbours 2 Eu at 2.32 Å, 2 K at 2.57–2.63 Å
F ×4 at 0.6362 0.2500 0.0364; neighbours 3 Eu at 2.39–2.45 Å, 2 K at 3.25 Å
F ×4 at 0.5037 0.2500 0.5582; neighbours 3 Eu at 2.37–2.40 Å, 1 K at 2.59 Å
F ×4 at 0.5909 0.2500 0.3080; neighbours 1 Eu at 2.25 Å, 4 K at 2.65–2.70 Å
Volume 85.9 Å³ per formula unit, formation energy -2207 kJ/mol

---

K5Li2EuF10
Space group Pnma (No. 62), 72 atoms in the conventional cell
Cell: a = 20.297 Å, b = 7.671 Å, c = 6.806 Å
K ×8 at 0.5431 0.4783 0.7481; neighbours 9 F at 2.68–2.94 Å
K ×8 at 0.7174 0.5254 0.5719; neighbours 9 F at 2.62–3.33 Å
K ×4 at 0.6383 0.7500 0.0633; neighbours 8 F at 2.54–3.40 Å
Li ×4 at 0.0776 0.7500 0.0291; neighbours 4 F at 1.78–1.85 Å
Li ×4 at 0.3270 0.7500 0.1587; neighbours 4 F at 1.79–1.82 Å
Eu ×4 at 0.8931 0.7500 0.7617; neighbours 8 F at 2.28–2.38 Å
F ×4 at 0.9909 0.7500 0.9523; neighbours 1 Li at 1.84 Å, 1 Eu at 2.37 Å, 4 K at 2.71–2.76 Å
F ×4 at 0.9809 0.7500 0.5446; neighbours 1 Eu at 2.31 Å, 5 K at 2.72–3.28 Å
F ×8 at 0.9100 0.4611 0.8448; neighbours 1 Li at 1.85 Å, 1 Eu at 2.31 Å, 4 K at 2.69–3.01 Å
F ×8 at 0.8533 0.5755 0.4990; neighbours 1 Li at 1.80 Å, 1 Eu at 2.38 Å, 4 K at 2.54–3.33 Å
F ×4 at 0.7819 0.7500 0.8065; neighbours 1 Eu at 2.28 Å, 5 K at 2.69–3.40 Å
F ×4 at 0.6267 0.7500 0.6883; neighbours 1 Li at 1.78 Å, 5 K at 2.56–2.72 Å
F ×4 at 0.2403 0.7500 0.2096; neighbours 1 Li at 1.79 Å, 5 K at 2.58–2.72 Å
F ×4 at 0.3690 0.7500 0.3956; neighbours 1 Li at 1.82 Å, 1 Eu at 2.38 Å, 4 K at 2.68–2.75 Å
Volume 264.9 Å³ per formula unit, formation energy -5731 kJ/mol

---

K9Eu3Si12O32F2
Space group P-1 (No. 2), 58 atoms in the conventional cell
Cell: a = 6.860 Å, b = 11.348 Å, c = 11.430 Å, α = 87.51 °, β = 89.75 °, γ = 80.18 °
Eu ×2 at 0.5147 0.5139 0.6650; neighbours 7 O at 2.25–3.14 Å
Eu ×1 at 0.0000 0.0000 0.5000; neighbours 6 O at 2.29 Å
K ×2 at 0.9838 0.6699 0.4874; neighbours 8 O at 2.77–3.31 Å
K ×2 at 0.7330 0.3850 0.9822; neighbours 1 F at 2.57 Å, 8 O at 2.73–3.43 Å
K ×2 at 0.8332 0.1513 0.7871; neighbours 1 F at 2.56 Å, 6 O at 2.78–3.38 Å
K ×2 at 0.8281 0.1938 0.2216; neighbours 1 F at 2.60 Å, 7 O at 2.75–3.37 Å
K ×1 at 0.5000 0.0000 0.0000; neighbours 2 F at 2.67 Å, 6 O at 2.86–3.35 Å
Si ×2 at 0.3357 0.1391 0.3104; neighbours 4 O at 1.57–1.64 Å
Si ×2 at 0.5527 0.2322 0.5120; neighbours 4 O at 1.59–1.67 Å
Si ×2 at 0.6876 0.6968 0.1613; neighbours 4 O at 1.58–1.64 Å
Si ×2 at 0.3448 0.0885 0.6975; neighbours 4 O at 1.58–1.64 Å
Si ×2 at 0.0187 0.5154 0.7412; neighbours 4 O at 1.59–1.66 Å
Si ×2 at 0.7184 0.6644 0.8836; neighbours 4 O at 1.58–1.65 Å
O ×2 at 0.4571 0.3988 0.1561; neighbours 1 Si at 1.58 Å, 1 Eu at 2.33 Å, 3 K at 2.73–3.21 Å
O ×2 at 0.5269 0.3754 0.5176; neighbours 1 Si at 1.61 Å, 2 Eu at 2.35–2.38 Å, 1 K at 3.31 Å
O ×2 at 0.7127 0.6844 0.0219; neighbours 2 Si at 1.61 Å, 2 K at 3.29–3.43 Å
O ×2 at 0.9355 0.5804 0.8632; neighbours 2 Si at 1.65 Å, 3 K at 2.97–3.37 Å
O ×2 at 0.1585 0.0294 0.6712; neighbours 1 Si at 1.58 Å, 1 Eu at 2.31 Å, 2 K at 2.75–2.78 Å
O ×2 at 0.6876 0.8385 0.1815; neighbours 2 Si at 1.64 Å, 2 K at 2.86–3.33 Å
O ×2 at 0.5089 0.7899 0.6253; neighbours 2 Si at 1.64–1.67 Å, 1 K at 2.88 Å, 1 Eu at 3.14 Å
O ×2 at 0.1575 0.4852 0.3490; neighbours 1 Si at 1.59 Å, 1 Eu at 2.26 Å, 2 K at 2.78 Å
O ×2 at 0.7201 0.7945 0.8179; neighbours 2 Si at 1.63 Å, 2 K at 3.15–3.35 Å
O ×2 at 0.5041 0.3483 0.7888; neighbours 1 Si at 1.58 Å, 1 Eu at 2.31 Å, 2 K at 2.80–2.89 Å
O ×2 at 0.1892 0.5812 0.6892; neighbours 1 Si at 1.59 Å, 1 Eu at 2.25 Å, 2 K at 2.77 Å
O ×2 at 0.5467 0.9926 0.7244; neighbours 2 Si at 1.63 Å, 2 K at 2.99–3.17 Å
O ×2 at 0.3829 0.1836 0.5933; neighbours 2 Si at 1.62–1.64 Å, 1 K at 2.90 Å
O ×2 at 0.8950 0.6260 0.2199; neighbours 2 Si at 1.64 Å, 3 K at 3.20–3.42 Å
O ×2 at 0.2319 0.8370 0.4556; neighbours 1 Si at 1.59 Å, 1 Eu at 2.30 Å, 2 K at 2.77–2.81 Å
O ×2 at 0.1422 0.1308 0.3827; neighbours 1 Si at 1.57 Å, 1 Eu at 2.29 Å, 2 K at 2.77–2.82 Å
F ×2 at 0.2516 0.8428 0.9950; neighbours 4 K at 2.56–2.67 Å
Volume 876.0 Å³ per formula unit, formation energy -17303 kJ/mol


KEuP4O12 polymorphs (±3 kcal/mol)

1) P2_1, 237.7 Å³ per formula unit, energy above the lowest 0.8 kcal/mol
   K: 8 O at 2.75–3.12 Å
   Eu: 8 O at 2.32–2.46 Å
   P: 4 O at 1.48–1.60 Å
   O: 1 to 2 P at 1.48–1.60 Å, 0 to 1 Eu at 2.32–2.46 Å, 0 to 1 K at 2.75–3.12 Å

2) P2_1/c, 239.6 Å³ per formula unit, energy above the lowest 0.0 kcal/mol
   K: 10 O at 2.73–3.38 Å
   Eu: 8 O at 2.32–2.48 Å
   P: 4 O at 1.48–1.60 Å
   O: 1 to 2 P at 1.48–1.60 Å, 0 to 1 Eu at 2.32–2.48 Å, 0 to 2 K at 2.73–3.38 Å